# Mixtures of solids and their lowest-energy products at 0 K (computed)

3 TcS2 + 4 Nd → 3 Tc + 2 Nd2S3   -18.01 ± 0.4 eV
2 H2Se + 6 CuSe → 2 H2 + Cu3Se2 + 3 CuSe2   -0.17 ± 1 eV
GaF3 + ZrF4: no products of lower energy found


TcS2 + Dy2S3: no products of lower energy found
PtF4 + YF3 -> YPtF7   -0.57 ± 0.07 eV
BeCl2 + W: no products of lower energy found
P3N5 + 8 Ga -> 5 GaN + 3 GaP   -7.41 ± 1.3 eV
12 P2O5 + 40 Ho -> 8 Ho2O3 + 15 HoP + 9 HoPO4   -205.48 ± 0.8 eV
La2Se3 + Er -> LaSe + LaErSe2   -1.38 ± 0.2 eV
PdF4 + 2 RbF -> Rb2PdF6   -2.71 ± 0.07 eV
ZnBr2 + LuBr3: no products of lower energy found


TcS2 + 2 Zn → Tc + 2 ZnS
Formation energies (kJ/mol): TcS2 -200; Zn 0; Tc 0; ZnS -202.
ΔE = 1×(0) + 2×(-202) − 1×(-200) − 2×(0) = -204 ± 16 kJ/mol

CCl3 + 3 Rb → C + 3 RbCl
Formation energies (kJ/mol): CCl3 -110.52; Rb 0.00; C 0.00; RbCl -436.05.
ΔE = 1×(0.00) + 3×(-436.05) − 1×(-110.52) − 3×(0.00) ≈ -1198 ± 13 kJ/mol

TbCl3 + Hg2Cl2: no products of lower energy found

Ho2S3 + Pu → 2 HoS + PuS
Formation energies (kJ/mol): Ho2S3 -1154.8; Pu 0.0; HoS -438.5; PuS -413.7.
ΔE = 2×(-438.5) + 1×(-413.7) − 1×(-1154.8) − 1×(0.0) ≈ -136 ± 50 kJ/mol

2 HBr + 2 Cs → H2 + 2 CsBr
Formation energies (kJ/mol): HBr -55.8; Cs 0.0; H2 0.0; CsBr -400.1.
ΔE = 1×(0.0) + 2×(-400.1) − 2×(-55.8) − 2×(0.0) ≈ -689 ± 30 kJ/mol

Ga2Te3 + 6 Cs → 2 Ga + 3 Cs2Te
Formation energies (kJ/mol): Ga2Te3 -197.24; Cs 0.00; Ga 0.00; Cs2Te -354.57.
ΔE = 2×(0.00) + 3×(-354.57) − 1×(-197.24) − 6×(0.00) ≈ -866 ± 40 kJ/mol